Relaxed crystal structures (calculated, ±0.05 eV/atom)

### NaSi4O13
Space group P1 (No. 1), 72 atoms in the conventional cell
Cell: a = 7.591 Å, b = 7.600 Å, c = 21.039 Å, α = 97.30 °, β = 99.63 °, γ = 90.32 °
Na: neighbours 4 to 6 O at 2.15–2.86 Å
Si: neighbours 4 O at 1.55–1.74 Å
O: neighbours 0 to 2 Si at 1.55–1.74 Å, 0 to 2 Na at 2.15–2.86 Å, 0 to 1 O at 1.20–1.35 Å
Volume 296.6 Å³ per formula unit, formation energy -2.145 eV/atom

### TiPd2Sn
Space group Fm-3m (No. 225), 16 atoms in the conventional cell
Cell: a = 6.369 Å
Ti ×4 at 0.5000 0.5000 0.5000; neighbours 8 Pd at 2.76 Å, 6 Sn at 3.18 Å
Sn ×4 at 0.0000 0.5000 0.5000; neighbours 8 Pd at 2.76 Å, 6 Ti at 3.18 Å
Pd ×8 at 0.2500 0.2500 0.7500; neighbours 4 Sn at 2.76 Å, 4 Ti at 2.76 Å, 6 Pd at 3.18 Å
Volume 64.6 Å³ per formula unit, formation energy -0.717 eV/atom

### Nd6Fe13Sb
Space group I4/mcm (No. 140), 80 atoms in the conventional cell
Cell: a = 8.039 Å, c = 23.004 Å
Nd ×8 at 0.0000 0.0000 0.3932; neighbours 12 Fe at 3.02–3.24 Å, 1 Sb at 3.29 Å, 5 Nd at 3.54–4.91 Å
Nd ×16 at 0.1621 0.6621 0.3122; neighbours 4 Fe at 2.94–3.30 Å, 2 Sb at 3.34 Å, 10 Nd at 3.49–4.26 Å
Fe ×16 at 0.4331 0.7085 0.5000; neighbours 11 Fe at 2.40–3.52 Å, 2 Nd at 3.02 Å
Fe ×16 at 0.8852 0.6148 0.4042; neighbours 7 Fe at 2.50–2.65 Å, 5 Nd at 3.09–3.30 Å
Fe ×16 at 0.3221 0.8221 0.0600; neighbours 9 Fe at 2.45–2.76 Å, 3 Nd at 2.94–3.15 Å
Fe ×4 at 0.0000 0.5000 0.0000; neighbours 12 Fe at 2.40–2.56 Å
Sb ×4 at 0.0000 0.0000 0.2500; neighbours 10 Nd at 3.29–3.34 Å
Volume 371.7 Å³ per formula unit, formation energy -0.148 eV/atom

### PmPd2Ge
Space group Fm-3m (No. 225), 16 atoms in the conventional cell
Cell: a = 6.617 Å
Pm ×4 at 0.0000 0.5000 0.5000; neighbours 8 Pd at 2.87 Å, 6 Ge at 3.31 Å, 12 Pm at 4.68 Å
Ge ×4 at 0.0000 0.0000 0.5000; neighbours 8 Pd at 2.87 Å, 6 Pm at 3.31 Å
Pd ×8 at 0.2500 0.7500 0.7500; neighbours 4 Ge at 2.87 Å, 4 Pm at 2.87 Å, 6 Pd at 3.31 Å
Volume 72.4 Å³ per formula unit, formation energy -0.736 eV/atom

### MnReB2
Space group Pmc2_1 (No. 26), 8 atoms in the conventional cell
Cell: a = 3.006 Å, b = 4.310 Å, c = 5.727 Å
Mn ×2 at 0.0000 0.1286 0.6789; neighbours 7 B at 2.21–2.42 Å, 6 Re at 2.73–2.76 Å, 4 Mn at 3.01–3.07 Å
Re ×2 at 0.5000 0.3702 0.3241; neighbours 7 B at 2.25–2.32 Å, 6 Mn at 2.73–2.76 Å, 4 Re at 3.01–3.07 Å
B ×2 at 0.0000 0.6537 0.5315; neighbours 2 B at 1.82 Å, 3 Mn at 2.21–2.42 Å, 4 Re at 2.25–2.27 Å
B ×2 at 0.5000 0.8742 0.4655; neighbours 2 B at 1.82 Å, 4 Mn at 2.23 Å, 3 Re at 2.29–2.32 Å
Volume 37.1 Å³ per formula unit, formation energy -0.302 eV/atom

### CsTiH10C4O13
Space group P2_1 (No. 4), 58 atoms in the conventional cell
Cell: a = 6.522 Å, b = 11.465 Å, c = 7.743 Å, β = 97.78 °
Cs ×2 at 0.9843 0.7587 0.8063; neighbours 13 O at 3.01–4.05 Å
Ti ×2 at 0.2706 0.2413 0.7072; neighbours 7 O at 1.66–2.31 Å
H ×2 at 0.6374 0.1873 0.9123; neighbours 1 O at 0.97 Å
H ×2 at 0.3638 0.8248 0.1004; neighbours 1 O at 0.99 Å
H ×2 at 0.8889 0.1005 0.6309; neighbours 1 O at 0.98 Å
H ×2 at 0.1025 0.9004 0.3662; neighbours 1 O at 0.97 Å
H ×2 at 0.4994 0.1810 0.4486; neighbours 1 O at 0.97 Å
H ×2 at 0.5142 0.8126 0.5761; neighbours 1 O at 0.99 Å
H ×2 at 0.7968 0.0242 0.7690; neighbours 1 O at 0.98 Å
H ×2 at 0.1967 0.9811 0.2349; neighbours 1 O at 0.99 Å
H ×2 at 0.7219 0.9669 0.5042; neighbours 1 O at 1.05 Å
H ×2 at 0.2630 0.0339 0.5111; neighbours 1 O at 1.02 Å
C ×2 at 0.3407 0.9812 0.7539; neighbours 2 O at 1.25–1.40 Å, 1 C at 1.42 Å
C ×2 at 0.6791 0.0146 0.2648; neighbours 2 O at 1.21–1.32 Å, 1 C at 1.52 Å
C ×2 at 0.2887 0.0274 0.9123; neighbours 2 O at 1.28–1.31 Å, 1 C at 1.42 Å
C ×2 at 0.7337 0.9678 0.0932; neighbours 2 O at 1.24–1.26 Å, 1 C at 1.52 Å
O ×2 at 0.6030 0.2523 0.8333; neighbours 2 H at 0.97 Å, 1 Ti at 2.26 Å, 1 Cs at 3.61 Å
O ×2 at 0.0288 0.2478 0.6065; neighbours 1 Ti at 1.66 Å, 1 Cs at 3.19 Å
O ×2 at 0.4155 0.2470 0.4748; neighbours 2 H at 0.97–0.99 Å, 1 Ti at 2.14 Å, 1 Cs at 3.17 Å
O ×2 at 0.3322 0.0673 0.6257; neighbours 1 H at 1.02 Å, 1 C at 1.40 Å, 1 Ti at 2.15 Å
O ×2 at 0.6742 0.9303 0.3808; neighbours 1 H at 1.05 Å, 1 C at 1.32 Å, 1 Ti at 2.31 Å
O ×2 at 0.2377 0.1383 0.9095; neighbours 1 C at 1.31 Å, 1 Ti at 2.00 Å, 1 Cs at 3.12 Å
O ×2 at 0.7650 0.8593 0.0909; neighbours 1 C at 1.26 Å, 1 Ti at 2.10 Å, 1 Cs at 3.01 Å
O ×2 at 0.3884 0.8789 0.7201; neighbours 1 C at 1.25 Å, 1 Cs at 3.13 Å
O ×2 at 0.6551 0.1166 0.2944; neighbours 1 C at 1.21 Å, 1 Cs at 3.05 Å
O ×2 at 0.2965 0.9656 0.0503; neighbours 1 C at 1.28 Å, 2 Cs at 3.51–4.05 Å
O ×2 at 0.7501 0.0391 0.9760; neighbours 1 C at 1.24 Å, 2 Cs at 3.37–3.87 Å
O ×2 at 0.8392 0.0223 0.6521; neighbours 2 H at 0.98 Å, 1 Cs at 3.34 Å
O ×2 at 0.1351 0.9816 0.3449; neighbours 2 H at 0.97–0.99 Å, 1 Cs at 3.44 Å
Volume 286.8 Å³ per formula unit, formation energy -1.349 eV/atom

### RbNa11W4N12
Space group Pbca (No. 61), 112 atoms in the conventional cell
Cell: a = 11.634 Å, b = 12.407 Å, c = 12.112 Å
Rb ×4 at 0.0000 0.0000 0.0000; neighbours 10 N at 3.10–3.78 Å
Na ×8 at 0.1318 0.7347 0.5563; neighbours 5 N at 2.39–2.78 Å
Na ×8 at 0.7775 0.1725 0.1895; neighbours 4 N at 2.44–2.85 Å
Na ×8 at 0.2571 0.9052 0.3756; neighbours 6 N at 2.42–3.08 Å
Na ×8 at 0.3834 0.7698 0.0197; neighbours 4 N at 2.34–2.43 Å
Na ×8 at 0.4503 0.8783 0.7386; neighbours 5 N at 2.42–2.72 Å
Na ×4 at 0.0000 0.5000 0.0000; neighbours 4 N at 2.49–2.80 Å
W ×8 at 0.9904 0.1362 0.7372; neighbours 4 N at 1.82–1.94 Å
W ×8 at 0.7342 0.4927 0.3837; neighbours 4 N at 1.81–1.95 Å
N ×8 at 0.0687 0.2882 0.3416; neighbours 1 W at 1.82 Å, 5 Na at 2.34–2.85 Å, 1 Rb at 3.35 Å
N ×8 at 0.2733 0.8667 0.6039; neighbours 1 W at 1.81 Å, 5 Na at 2.36–2.81 Å, 1 Rb at 3.36 Å
N ×8 at 0.2717 0.5693 0.4798; neighbours 1 W at 1.82 Å, 5 Na at 2.42–2.80 Å, 1 Rb at 3.29 Å
N ×8 at 0.1456 0.9249 0.1996; neighbours 2 W at 1.91 Å, 3 Na at 2.51–2.72 Å, 1 Rb at 3.10 Å
N ×8 at 0.0553 0.7257 0.8744; neighbours 1 W at 1.83 Å, 5 Na at 2.38–2.85 Å, 1 Rb at 3.78 Å
N ×8 at 0.9153 0.9833 0.3124; neighbours 2 W at 1.94 Å, 3 Na at 2.49–3.08 Å
Volume 437.1 Å³ per formula unit, formation energy -0.444 eV/atom

### Pr4GaSbS9
Space group Aea2 (No. 41), 120 atoms in the conventional cell
Cell: a = 13.723 Å, b = 14.100 Å, c = 14.259 Å
Pr ×8 at 0.8157 0.6088 0.4812; neighbours 8 S at 2.76–3.67 Å
Pr ×8 at 0.6014 0.8274 0.4943; neighbours 8 S at 2.76–3.66 Å
Pr ×8 at 0.6795 0.8341 0.2093; neighbours 8 S at 2.75–3.58 Å
Pr ×8 at 0.8969 0.8878 0.4366; neighbours 9 S at 2.76–3.72 Å
Ga ×8 at 0.9068 0.1041 0.7199; neighbours 4 S at 2.28–2.33 Å
Sb ×8 at 0.6138 0.0771 0.7522; neighbours 4 S at 2.45–2.81 Å
S ×8 at 0.6008 0.5900 0.4234; neighbours 1 Sb at 2.45 Å, 4 Pr at 2.82–3.50 Å
S ×8 at 0.9204 0.9074 0.2376; neighbours 2 Sb at 2.45–2.67 Å, 3 Pr at 2.87–3.66 Å
S ×8 at 0.7992 0.0122 0.8048; neighbours 1 Ga at 2.31 Å, 1 Sb at 2.81 Å, 3 Pr at 2.87–3.72 Å
S ×8 at 0.8101 0.1956 0.6251; neighbours 1 Ga at 2.29 Å, 3 Pr at 2.90–2.95 Å
S ×4 at 0.5000 0.0000 0.1308; neighbours 2 Ga at 2.33 Å, 4 Pr at 3.49–3.58 Å
S ×8 at 0.5016 0.8058 0.3163; neighbours 1 Ga at 2.28 Å, 4 Pr at 2.90–3.67 Å
S ×8 at 0.5678 0.2478 0.5683; neighbours 4 Pr at 2.76–2.82 Å
S ×8 at 0.7495 0.9426 0.0611; neighbours 4 Pr at 2.76–2.79 Å
S ×4 at 0.5000 0.0000 0.4990; neighbours 4 Pr at 2.80–2.97 Å
S ×8 at 0.7531 0.7655 0.3757; neighbours 4 Pr at 2.75–2.82 Å
Volume 344.9 Å³ per formula unit, formation energy -1.827 eV/atom